Crystal structures (computed, ±0.7 kcal/mol per atom)

### Ca8Mn8O23
Space group P1 (No. 1), 39 atoms in the conventional cell
Cell: a = 7.447 Å, b = 7.454 Å, c = 7.489 Å, α = 89.84 °, β = 89.98 °, γ = 89.85 °
Ca ×1 at 0.7373 0.7526 0.2710
Ca ×1 at 0.7489 0.7685 0.7651
Ca ×1 at 0.7483 0.2753 0.2653
Ca ×1 at 0.7451 0.2701 0.7759
Ca ×1 at 0.2591 0.7266 0.2293
Ca ×1 at 0.2516 0.7249 0.7337
Ca ×1 at 0.2660 0.2462 0.2369
Ca ×1 at 0.2545 0.2341 0.7326
Mn ×1 at 0.0001 0.0029 0.9953
Mn ×1 at 0.9953 0.0040 0.5129
Mn ×1 at 0.0014 0.4996 0.0023
Mn ×1 at 0.0007 0.4978 0.4989
Mn ×1 at 0.5028 0.9989 0.0033
Mn ×1 at 0.5017 0.9979 0.4982
Mn ×1 at 0.5013 0.5002 0.9984
Mn ×1 at 0.5013 0.4975 0.5032
O ×1 at 0.9618 0.0451 0.7430
O ×1 at 0.9672 0.5404 0.2496
O ×1 at 0.0353 0.4621 0.7492
O ×1 at 0.4670 0.9577 0.2504
O ×1 at 0.5337 0.0355 0.7491
O ×1 at 0.5282 0.5321 0.2502
O ×1 at 0.4665 0.4603 0.7508
O ×1 at 0.7538 0.9556 0.0344
O ×1 at 0.7554 0.0214 0.4447
O ×1 at 0.7512 0.5311 0.9626
O ×1 at 0.7512 0.4577 0.5277
O ×1 at 0.2501 0.0439 0.9896
O ×1 at 0.2456 0.9650 0.5204
O ×1 at 0.2514 0.4715 0.0352
O ×1 at 0.2506 0.5341 0.4717
O ×1 at 0.0431 0.7530 0.9759
O ×1 at 0.9640 0.7516 0.5260
O ×1 at 0.9651 0.2492 0.0449
O ×1 at 0.0347 0.2433 0.4483
O ×1 at 0.4649 0.7496 0.9617
O ×1 at 0.5357 0.7468 0.5389
O ×1 at 0.5396 0.2488 0.0372
O ×1 at 0.4686 0.2467 0.4662
Volume 415.7 Å³ per formula unit, formation energy -2291 kcal/mol

### Ca2MnO4
Space group I4/mmm (No. 139), 14 atoms in the conventional cell
Cell: a = 3.688 Å, c = 11.796 Å
Ca ×4 at 0.5000 0.5000 0.1448
Mn ×2 at 0.0000 0.0000 0.0000
O ×4 at 0.0000 0.0000 0.8374
O ×4 at 0.5000 0.0000 0.0000
Volume 80.2 Å³ per formula unit, formation energy -447 kcal/mol

### Ca3Mn2O7
Space group Cmcm (No. 63), 48 atoms in the conventional cell
Cell: a = 19.032 Å, b = 5.315 Å, c = 5.224 Å
Ca ×4 at 0.5000 0.2547 0.7500
Ca ×8 at 0.8149 0.7609 0.7500
Mn ×8 at 0.5986 0.7514 0.7500
O ×8 at 0.6963 0.2998 0.2500
O ×8 at 0.5845 0.5000 0.0000
O ×8 at 0.6113 0.0000 0.0000
O ×4 at 0.5000 0.8179 0.7500
Volume 132.1 Å³ per formula unit, formation energy -739 kcal/mol

### CaMn2O4
Space group I4_1/amd (No. 141), 28 atoms in the conventional cell, origin choice 2
Cell: a = 5.804 Å, c = 10.138 Å
Ca ×4 at 0.5000 0.7500 0.8750
Mn ×8 at 0.7500 0.2500 0.7500
O ×16 at 0.0000 0.0325 0.7683
Volume 85.4 Å³ per formula unit, formation energy -389 kcal/mol

### Ca2Mn2O5
Space group Pmn2_1 (No. 31), 18 atoms in the conventional cell
Cell: a = 8.123 Å, b = 5.304 Å, c = 5.161 Å
Ca ×2 at 0.5000 0.7075 0.0308
Ca ×2 at 0.5000 0.2154 0.4657
Mn ×4 at 0.2312 0.7491 0.4955
O ×4 at 0.6944 0.4744 0.2906
O ×4 at 0.3071 0.9706 0.2306
O ×2 at 0.5000 0.2790 0.8908
Volume 111.2 Å³ per formula unit, formation energy -522 kcal/mol

### CaMn2O4
Space group P2_1/c (No. 14), 28 atoms in the conventional cell
Cell: a = 3.106 Å, b = 9.061 Å, c = 10.805 Å, β = 101.34 °
Ca ×4 at 0.1105 0.2395 0.3403
Mn ×4 at 0.3963 0.4194 0.1059
Mn ×4 at 0.1438 0.5618 0.3900
O ×4 at 0.2678 0.9141 0.0685
O ×4 at 0.0286 0.0233 0.7232
O ×4 at 0.3120 0.6133 0.0324
O ×4 at 0.5336 0.7866 0.8373
Volume 74.5 Å³ per formula unit, formation energy -398 kcal/mol

### CaMn4O9
Space group P4/n (No. 85), 28 atoms in the conventional cell, origin choice 2
Cell: a = 8.600 Å, c = 3.764 Å
Ca ×2 at 0.2500 0.2500 0.9456
Mn ×8 at 0.9542 0.1511 0.4384
O ×2 at 0.7500 0.2500 0.5000
O ×8 at 0.8347 0.4771 0.0108
O ×8 at 0.4548 0.1447 0.5120
Volume 139.2 Å³ per formula unit, formation energy -582 kcal/mol

### CaMn7O12
Space group R-3 (No. 148), 60 atoms in the conventional cell
Cell: a = 10.410 Å, c = 6.326 Å
Ca ×3 at 0.6667 0.3333 0.3333
Mn ×9 at 0.6667 0.8333 0.3333
Mn ×9 at 0.5000 0.5000 0.5000
Mn ×3 at 0.6667 0.3333 0.8333
O ×18 at 0.6183 0.5567 0.2516
O ×18 at 0.8458 0.9897 0.6742
Volume 197.9 Å³ per formula unit, formation energy -1000 kcal/mol